Nb3In polymorphs (calculated, ±3 kJ/mol)

A) Pm-3n, 73.6 Å³ per formula unit, energy above the lowest 0.0 kJ/mol
   Nb: 10 Nb at 2.64–3.23 Å, 4 In at 2.95 Å
   In: 12 Nb at 2.95 Å

B) Cmmm, 74.2 Å³ per formula unit, energy above the lowest 11.7 kJ/mol
   Nb: 10 Nb at 2.86–3.48 Å, 4 In at 2.95–3.30 Å
   Nb: 14 Nb at 2.86–3.48 Å
   In: 6 In at 2.88–3.48 Å, 8 Nb at 2.95–3.30 Å

* * *

InNbS2 polymorphs

1) P-6m2, 80.3 Å³ per formula unit, relative energy 0.0 kJ/mol; a = 3.282 Å, c = 8.608 Å
   Nb (0.000, 0.000, 0.000): 6 S at 2.46 Å
   In (0.667, 0.333, 0.500): 2 S at 2.74 Å
   S (0.667, 0.333, 0.182): 3 Nb at 2.46 Å, 1 In at 2.74 Å
2) P-6m2, 77.5 Å³ per formula unit, relative energy 4.9 kJ/mol; a = 3.335 Å, c = 8.049 Å
   Nb (0.000, 0.000, 0.500): 6 S at 2.48 Å
   In (0.000, 0.000, 0.000): 6 S at 3.13 Å
   S (0.333, 0.667, 0.694): 3 Nb at 2.48 Å, 3 In at 3.13 Å

* * *

MgIn2Nb2O8 polymorphs (±8 kJ/mol)

a) P1, 179.6 Å³ per formula unit, energy above the lowest 0.0 kJ/mol
   Mg: 4 O at 1.98–2.09 Å
   Nb: 6 O at 1.83–2.15 Å
   In: 4 to 5 O at 2.13–2.60 Å
   O: 1 to 2 Nb at 1.83–2.15 Å, 0 to 2 In at 2.13–2.60 Å, 0 to 1 Mg at 1.98–2.09 Å
b) P2, 170.2 Å³ per formula unit, energy above the lowest 39.0 kJ/mol
   Mg: 6 O at 2.03–2.29 Å
   Nb: 6 O at 1.84–2.63 Å
   In: 6 O at 2.15–2.75 Å
   O: 1 to 2 Nb at 1.84–2.63 Å, 1 to 2 In at 2.15–2.75 Å, 0 to 1 Mg at 2.03–2.29 Å
c) P2, 173.9 Å³ per formula unit, energy above the lowest 12.6 kJ/mol
   Mg: 6 O at 2.02–2.07 Å
   Nb: 6 O at 1.88–2.38 Å
   In: 6 O at 2.16–2.88 Å
   O: 1 to 2 Nb at 1.88–2.38 Å, 0 to 1 Mg at 2.02–2.07 Å, 1 to 2 In at 2.16–2.88 Å

* * *

Relaxed crystal structure (±0.7 kcal/mol per atom)

SrCrInNbO6
Space group F-43m (No. 216), 40 atoms in the conventional cell
Cell: a = 7.821 Å
Sr ×4 at 0.5000 0.5000 0.5000; neighbours 12 O at 2.77 Å
Nb ×4 at 0.7500 0.2500 0.2500; neighbours 6 O at 1.97 Å
Cr ×4 at 0.7500 0.2500 0.7500; neighbours 6 O at 1.94 Å
In ×4 at 0.5000 0.5000 0.0000; neighbours 12 O at 2.77 Å
O ×24 at 0.0013 0.2500 0.2500; neighbours 1 Cr at 1.94 Å, 1 Nb at 1.97 Å, 2 In at 2.77 Å, 2 Sr at 2.77 Å
Volume 119.6 Å³ per formula unit, formation energy -571 kcal/mol

* * *

Isostructural G2Ni2In, G = Sm, Tb, Tm and Lu, Cmmm (No. 65) (±5 kJ/mol per atom)

{"compound": "Sm2Ni2In", "a (Å)": "3.958", "b (Å)": "14.163", "c (Å)": "3.725", "volume per formula unit (Å³)": "104.4", "formation energy from the elements (kJ/mol)": "-257"}
{"compound": "Tb2Ni2In", "a (Å)": "3.934", "b (Å)": "14.076", "c (Å)": "3.644", "volume per formula unit (Å³)": "100.9", "formation energy from the elements (kJ/mol)": "-270"}
{"compound": "Tm2Ni2In", "a (Å)": "3.909", "b (Å)": "13.912", "c (Å)": "3.563", "volume per formula unit (Å³)": "96.9", "formation energy from the elements (kJ/mol)": "-279"}
{"compound": "Lu2Ni2In", "a (Å)": "3.880", "b (Å)": "13.821", "c (Å)": "3.551", "volume per formula unit (Å³)": "95.2", "formation energy from the elements (kJ/mol)": "-277"}

* * *

Isostructural A2Ni2In, A = La, Ce, Pr, Nd, Sm, Tb, Dy, Ho and Er, P4/mbm (No. 127) (±1.2 kcal/mol per atom)

compound  a (Å)  c (Å)  volume per formula unit (Å³)  formation energy from the elements (kcal/mol)
La2Ni2In  7.602  3.887  112.3                         -53
Ce2Ni2In  7.529  3.715  105.3                         -63
Pr2Ni2In  7.488  3.791  106.3                         -59
Nd2Ni2In  7.465  3.762  104.8                         -59
Sm2Ni2In  7.407  3.725  102.2                         -60
Tb2Ni2In  7.354  3.655  98.8                          -63
Dy2Ni2In  7.335  3.624  97.5                          -65
Ho2Ni2In  7.322  3.599  96.5                          -66
Er2Ni2In  7.299  3.586  95.5                          -66

* * *

Relaxed crystal structures (±5 kJ/mol per atom)

### Ni3In2S2
Space group R-3m (No. 166), 21 atoms in the conventional cell
Cell: a = 5.338 Å, c = 13.391 Å
In ×3 at 0.6667 0.3333 0.8333
In ×3 at 0.3333 0.6667 0.6667
Ni ×9 at 0.6667 0.8333 0.8333
S ×6 at 0.0000 0.0000 0.7202
Volume 110.1 Å³ per formula unit, formation energy -356 kJ/mol

### NiIn2S4
Space group R-3m (No. 166), 42 atoms in the conventional cell
Cell: a = 7.390 Å, c = 18.395 Å
In ×9 at 0.0000 0.5000 0.5000
In ×3 at 0.6667 0.3333 0.3333
Ni ×6 at 0.3333 0.6667 0.2936
S ×6 at 0.6667 0.3333 0.5797
S ×18 at 0.1702 0.8298 0.5822
Volume 145.0 Å³ per formula unit, formation energy -393 kJ/mol

### ScNi2In
Space group Fm-3m (No. 225), 16 atoms in the conventional cell
Cell: a = 6.216 Å
Sc ×4 at 0.0000 0.0000 0.5000
In ×4 at 0.0000 0.5000 0.5000
Ni ×8 at 0.7500 0.7500 0.7500
Volume 60.0 Å³ per formula unit, formation energy -204 kJ/mol

* * *

NiIn2S4 polymorphs (±1.1 kcal/mol)

1) R-3m, 145.0 Å³ per formula unit, relative energy 14.2 kcal/mol
   In: 6 S at 2.59 Å
   In: 6 S at 2.60 Å
   Ni: 4 S at 2.33 Å
   S: 1 Ni at 2.33 Å, 3 In at 2.59 Å
   S: 1 Ni at 2.33 Å, 3 In at 2.60 Å
2) Imma, 143.1 Å³ per formula unit, relative energy 0.0 kcal/mol
   In: 4 S at 2.46 Å
   In: 6 S at 2.57 Å
   Ni: 6 S at 2.43–2.45 Å
   S: 2 Ni at 2.45 Å, 2 In at 2.46–2.57 Å
   S: 1 Ni at 2.43 Å, 3 In at 2.47–2.58 Å

* * *

Isostructural ANiIn, A = La, Pr, Nd, Sm, Dy, Er, Tm and Lu, P-62m (No. 189) (±1.2 kcal/mol per atom)

- LaNiIn: a 7.536 Å, c 4.046 Å, volume per formula unit 66.3 Å³, A–Ni distance 3.04 Å, energy of formation -37 kcal/mol
- PrNiIn: a 7.478 Å, c 3.924 Å, volume per formula unit 63.3 Å³, A–Ni distance 2.98 Å, energy of formation -40 kcal/mol
- NdNiIn: a 7.459 Å, c 3.897 Å, volume per formula unit 62.6 Å³, A–Ni distance 2.97 Å, energy of formation -40 kcal/mol
- SmNiIn: a 7.407 Å, c 3.869 Å, volume per formula unit 61.3 Å³, A–Ni distance 2.95 Å, energy of formation -40 kcal/mol
- DyNiIn: a 7.368 Å, c 3.757 Å, volume per formula unit 58.9 Å³, A–Ni distance 2.91 Å, energy of formation -42 kcal/mol
- ErNiIn: a 7.356 Å, c 3.703 Å, volume per formula unit 57.8 Å³, A–Ni distance 2.90 Å, energy of formation -42 kcal/mol
- TmNiIn: a 7.357 Å, c 3.674 Å, volume per formula unit 57.4 Å³, A–Ni distance 2.89 Å, energy of formation -41 kcal/mol
- LuNiIn: a 7.330 Å, c 3.640 Å, volume per formula unit 56.5 Å³, A–Ni distance 2.87 Å, energy of formation -40 kcal/mol

* * *

FeNiIn polymorphs (±0.5 kcal/mol)

A) P-6m2, 43.1 Å³ per formula unit, energy above the lowest 7.5 kcal/mol
   In: 2 In at 2.76 Å, 6 Fe at 2.81 Å, 6 Ni at 2.81 Å
   Fe: 3 Ni at 2.45 Å, 2 Fe at 2.76 Å, 6 In at 2.81 Å
   Ni: 3 Fe at 2.45 Å, 2 Ni at 2.76 Å, 6 In at 2.81 Å
B) P-3m1, 42.7 Å³ per formula unit, energy above the lowest 6.5 kcal/mol
   In: 5 Fe at 2.57–2.86 Å, 6 Ni at 2.62–3.06 Å, 3 In at 3.04 Å
   Fe: 5 In at 2.57–2.86 Å, 6 Ni at 2.57–3.15 Å, 3 Fe at 2.88 Å
   Ni: 6 Fe at 2.57 Å, 2 Ni at 2.71 Å, 6 In at 3.06 Å
   Ni: 6 In at 2.62 Å, 2 Ni at 2.71 Å, 6 Fe at 3.15 Å
C) P6_3/mmc, 42.7 Å³ per formula unit, energy above the lowest 0.0 kcal/mol
   In: 5 Ni at 2.51–2.61 Å, 6 Fe at 2.83 Å
   Fe: 2 Fe at 2.61 Å, 6 Ni at 2.83 Å, 6 In at 2.83 Å
   Ni: 5 In at 2.51–2.61 Å, 6 Fe at 2.83 Å